Reaction energies between solids at 0 K (calculated, machine-learned potential)

Cs2Se + SrTe ⟶ Cs2Te + SrSe   -0.52 ± 0.15 eV
BaO + CdTe ⟶ BaTe + CdO   -0.07 ± 0.12 eV
3 Na2S + 2 LaCl3 ⟶ 6 NaCl + La2S3   -4.27 ± 0.4 eV
Ag2Se + BeBr2 ⟶ 2 AgBr + BeSe   0.05 ± 0.18 eV
3 BeSe + 2 GaN ⟶ Be3N2 + Ga2Se3   -0.89 ± 0.3 eV
3 K2Se + Gd2S3 ⟶ 3 K2S + Gd2Se3   1.39 ± 0.4 eV
3 K2O + 2 GdCl3 ⟶ 6 KCl + Gd2O3   -14.29 ± 0.3 eV
Rb2O + CdF2 ⟶ 2 RbF + CdO   -3.55 ± 0.1 eV